Crystal structures (computed, from a machine-learned potential, ±0.05 eV/atom)

LiZnBO3
Space group P1 (No. 1), 24 atoms in the conventional cell
Cell: a = 4.955 Å, b = 4.968 Å, c = 11.155 Å, α = 90.85 °, β = 91.13 °, γ = 119.68 °
Li ×1 at 0.3601 0.3674 0.5502; neighbours 4 O at 1.88–1.95 Å
Li ×1 at 0.5425 0.4542 0.7511; neighbours 4 O at 1.93–2.11 Å
Li ×1 at 0.6660 0.6449 0.3096; neighbours 4 O at 1.86–2.03 Å
Li ×1 at 0.5907 0.5839 0.9627; neighbours 4 O at 1.93–2.03 Å
Zn ×1 at 0.0119 0.3405 0.3433; neighbours 4 O at 1.93–2.02 Å
Zn ×1 at 0.6718 0.0182 0.1220; neighbours 4 O at 1.91–2.32 Å
Zn ×1 at 0.0317 0.7183 0.5827; neighbours 4 O at 1.94–2.09 Å
Zn ×1 at 0.2538 0.9301 0.9023; neighbours 4 O at 1.94–2.02 Å
B ×1 at 0.0036 0.6664 0.1280; neighbours 3 O at 1.37 Å
B ×1 at 0.6905 0.0410 0.6153; neighbours 3 O at 1.37–1.39 Å
B ×1 at 0.3465 0.0068 0.3684; neighbours 3 O at 1.37–1.39 Å
B ×1 at 0.9362 0.2734 0.8805; neighbours 3 O at 1.38 Å
O ×1 at 0.0237 0.4133 0.1652; neighbours 1 B at 1.38 Å, 2 Zn at 1.92–2.02 Å
O ×1 at 0.4298 0.0682 0.6368; neighbours 1 B at 1.39 Å, 2 Li at 1.95–2.11 Å, 1 Zn at 1.95 Å
O ×1 at 0.3651 0.2899 0.3823; neighbours 1 B at 1.37 Å, 2 Li at 1.86–1.91 Å, 1 Zn at 1.93 Å
O ×1 at 0.2242 0.2982 0.8691; neighbours 1 B at 1.38 Å, 2 Li at 1.93 Å, 1 Zn at 1.95 Å
O ×1 at 0.0694 0.7439 0.3965; neighbours 1 B at 1.39 Å, 2 Zn at 1.96–2.09 Å, 1 Li at 2.03 Å
O ×1 at 0.6838 0.9989 0.9142; neighbours 1 B at 1.38 Å, 1 Li at 1.96 Å, 2 Zn at 1.98–2.32 Å
O ×1 at 0.2550 0.9179 0.0830; neighbours 1 B at 1.37 Å, 2 Zn at 1.91–2.02 Å
O ×1 at 0.9621 0.2981 0.5857; neighbours 1 B at 1.37 Å, 1 Li at 1.88 Å, 1 Zn at 1.94 Å
O ×1 at 0.7248 0.6596 0.1340; neighbours 1 B at 1.37 Å, 1 Zn at 1.93 Å, 2 Li at 1.98 Å
O ×1 at 0.6712 0.7537 0.6227; neighbours 1 B at 1.39 Å, 2 Li at 1.92–1.96 Å, 1 Zn at 1.94 Å
O ×1 at 0.5946 0.9812 0.3318; neighbours 1 B at 1.37 Å, 1 Li at 1.89 Å, 1 Zn at 1.95 Å
O ×1 at 0.8961 0.5269 0.8624; neighbours 1 B at 1.39 Å, 1 Zn at 1.94 Å, 2 Li at 2.00–2.03 Å
Volume 59.6 Å³ per formula unit, formation energy -2.355 eV/atom

---

Li2Pd3B
Space group P4_332 (No. 212), 24 atoms in the conventional cell
Cell: a = 6.733 Å
Li ×8 at 0.3048 0.3048 0.3048; neighbours 3 Li at 2.56 Å, 9 Pd at 2.71–2.83 Å
B ×4 at 0.8750 0.3750 0.1250; neighbours 6 Pd at 2.13 Å
Pd ×12 at 0.1948 0.0552 0.6250; neighbours 2 B at 2.13 Å, 6 Li at 2.71–2.83 Å, 6 Pd at 2.77–2.97 Å
Volume 76.3 Å³ per formula unit, formation energy -0.413 eV/atom

---

Li2Pt3B
Space group R32 (No. 155), 72 atoms in the conventional cell
Cell: a = 9.528 Å, c = 11.664 Å
Li ×18 at 0.3711 0.1352 0.5602; neighbours 3 Li at 2.53–2.64 Å, 9 Pt at 2.66–2.97 Å
Li ×6 at 0.6667 0.3333 0.5211; neighbours 3 Li at 2.53 Å, 9 Pt at 2.72–2.82 Å
B ×9 at 0.6667 0.0692 0.3333; neighbours 6 Pt at 2.11–2.21 Å
B ×3 at 0.6667 0.3333 0.8333; neighbours 6 Pt at 2.13 Å
Pt ×18 at 0.0779 0.8856 0.6212; neighbours 2 B at 2.11–2.13 Å, 6 Li at 2.66–2.92 Å, 7 Pt at 2.76–3.40 Å
Pt ×9 at 0.3333 0.8351 0.6667; neighbours 2 B at 2.21 Å, 6 Li at 2.72–2.97 Å, 6 Pt at 2.75–2.78 Å
Pt ×9 at 0.5611 0.0000 0.5000; neighbours 2 B at 2.14 Å, 6 Li at 2.72–2.82 Å, 6 Pt at 2.75–3.13 Å
Volume 76.4 Å³ per formula unit, formation energy -0.475 eV/atom

---

Li2B2Se5
Space group C2/c (No. 15), 36 atoms in the conventional cell
Cell: a = 10.612 Å, b = 5.285 Å, c = 12.313 Å, β = 109.88 °
Li ×8 at 0.6257 0.5200 0.4339; neighbours 5 Se at 2.53–2.78 Å
B ×8 at 0.6411 0.0545 0.2080; neighbours 4 Se at 2.04–2.07 Å
Se ×4 at 0.5000 0.7403 0.7500; neighbours 2 B at 2.05 Å, 2 Li at 2.60 Å
Se ×8 at 0.7444 0.8201 0.3405; neighbours 2 B at 2.04–2.07 Å, 2 Li at 2.53–2.78 Å
Se ×8 at 0.5648 0.8380 0.0603; neighbours 1 B at 2.07 Å, 1 Se at 2.37 Å, 2 Li at 2.65–2.67 Å
Volume 162.4 Å³ per formula unit, formation energy -0.660 eV/atom

---

LiBSi2
Space group P4_2/nmc (No. 137), 32 atoms in the conventional cell, origin choice 2
Cell: a = 6.805 Å, c = 8.798 Å
Li ×8 at 0.5035 0.2500 0.9237; neighbours 2 B at 2.33 Å, 9 Si at 2.57–2.83 Å
Si ×8 at 0.0694 0.2500 0.6367; neighbours 2 B at 2.06 Å, 2 Si at 2.43–2.46 Å, 5 Li at 2.57–2.83 Å
Si ×8 at 0.5666 0.2500 0.3807; neighbours 2 B at 2.04 Å, 2 Si at 2.43–2.50 Å, 4 Li at 2.71–2.79 Å
B ×8 at 0.4915 0.5085 0.7500; neighbours 4 Si at 2.04–2.06 Å, 2 Li at 2.33 Å
Volume 50.9 Å³ per formula unit, formation energy -0.145 eV/atom

---

LiB6Si
Space group Cmce (No. 64), 64 atoms in the conventional cell
Cell: a = 6.088 Å, b = 10.945 Å, c = 8.390 Å
Li ×8 at 0.0000 0.1740 0.1598; neighbours 9 B at 2.29–2.62 Å, 2 Si at 2.35–2.55 Å
Si ×8 at 0.5000 0.3343 0.1201; neighbours 4 B at 2.01–2.06 Å, 2 Li at 2.35–2.55 Å
B ×16 at 0.2348 0.4206 0.0315; neighbours 5 B at 1.76–1.82 Å, 1 Si at 2.01 Å, 1 Li at 2.50 Å
B ×8 at 0.5000 0.1524 0.0560; neighbours 5 B at 1.79–1.82 Å, 1 Si at 2.06 Å, 2 Li at 2.40–2.62 Å
B ×8 at 0.0000 0.3989 0.1509; neighbours 5 B at 1.76–1.82 Å, 1 Si at 2.05 Å, 1 Li at 2.46 Å
B ×16 at 0.6589 0.0395 0.1659; neighbours 6 B at 1.77–1.94 Å, 2 Li at 2.29–2.55 Å
Volume 69.9 Å³ per formula unit, formation energy -0.215 eV/atom

---

LuB6
Space group Pm-3m (No. 221), 7 atoms in the conventional cell
Cell: a = 4.058 Å
Lu ×1 at 0.0000 0.0000 0.0000; neighbours 24 B at 2.98 Å, 6 Lu at 4.06 Å
B ×6 at 0.8019 0.5000 0.5000; neighbours 5 B at 1.61–1.73 Å, 4 Lu at 2.98 Å
Volume 66.8 Å³ per formula unit, formation energy -0.308 eV/atom
Same arrangement of atoms: BaB6, SmB6, LaB6, HfB6

---

LuB4
Space group P4/mbm (No. 127), 20 atoms in the conventional cell
Cell: a = 7.002 Å, c = 3.954 Å
Lu ×4 at 0.8197 0.3197 0.0000; neighbours 18 B at 2.69–3.04 Å, 7 Lu at 3.57–3.95 Å
B ×8 at 0.3229 0.4615 0.5000; neighbours 5 B at 1.69–1.80 Å, 4 Lu at 2.69–2.79 Å
B ×4 at 0.9135 0.5865 0.5000; neighbours 3 B at 1.69–1.71 Å, 6 Lu at 2.80–3.04 Å
B ×4 at 0.5000 0.5000 0.2018; neighbours 5 B at 1.60–1.73 Å, 4 Lu at 2.69 Å
Volume 48.5 Å³ per formula unit, formation energy -0.576 eV/atom
Same arrangement of atoms: ThB4, NdB4, PuB4, LaB4